Lowest-energy products of mixtures of solids, 0 K (computed, from a machine-learned potential)

5 GeF2 + 2 Ta → 5 Ge + 2 TaF5
Formation energies (kJ/mol): GeF2 -626.4; Ta 0.0; Ge 0.0; TaF5 -1923.6.
ΔE = 5×(0.0) + 2×(-1923.6) − 5×(-626.4) − 2×(0.0) ≈ -715 ± 30 kJ/mol

CdF2 + RuF3: no products of lower energy found

* * *

NiF2 + ThF4: no products of lower energy found
Zr3N4 + 2 Cr → Cr2N + 3 ZrN   -0.76 ± 0.8 eV
LuN + Hf: no products of lower energy found